# Relaxed crystal structures (computed, ±5 kJ/mol per atom)

LuRhSi
Space group Pnma (No. 62), 12 atoms in the conventional cell
Cell: a = 6.664 Å, b = 4.133 Å, c = 7.358 Å
Lu ×4 at 0.5062 0.2500 0.8097; neighbours 6 Si at 2.87–3.40 Å, 6 Rh at 2.93–3.20 Å, 6 Lu at 3.45–4.13 Å
Si ×4 at 0.7921 0.2500 0.1092; neighbours 4 Rh at 2.44–2.57 Å, 6 Lu at 2.87–3.40 Å
Rh ×4 at 0.3449 0.7500 0.5648; neighbours 4 Si at 2.44–2.57 Å, 6 Lu at 2.93–3.20 Å, 2 Rh at 3.07 Å
Volume 50.7 Å³ per formula unit, formation energy -319 kJ/mol

Co5P8O28
Space group P1 (No. 1), 41 atoms in the conventional cell
Cell: a = 6.492 Å, b = 7.966 Å, c = 10.083 Å, α = 71.78 °, β = 89.49 °, γ = 86.34 °
Co ×1 at 0.7385 0.8805 0.3951; neighbours 4 O at 1.78–1.90 Å
Co ×1 at 0.6598 0.8771 0.9411; neighbours 6 O at 1.85–2.19 Å
Co ×1 at 0.5043 0.5009 0.9977; neighbours 6 O at 1.85–2.08 Å
Co ×1 at 0.3395 0.1318 0.0533; neighbours 6 O at 1.92–2.21 Å
Co ×1 at 0.2451 0.1188 0.6035; neighbours 4 O at 1.81–1.87 Å
P ×1 at 0.8404 0.2071 0.9834; neighbours 4 O at 1.51–1.56 Å
P ×1 at 0.7965 0.1813 0.6953; neighbours 4 O at 1.45–1.62 Å
P ×1 at 0.7241 0.5605 0.2525; neighbours 4 O at 1.45–1.61 Å
P ×1 at 0.5227 0.7469 0.6834; neighbours 4 O at 1.51–1.56 Å
P ×1 at 0.4786 0.2529 0.3149; neighbours 4 O at 1.50–1.57 Å
P ×1 at 0.2749 0.4413 0.7438; neighbours 4 O at 1.45–1.61 Å
P ×1 at 0.2002 0.8263 0.2967; neighbours 4 O at 1.50–1.56 Å
P ×1 at 0.1630 0.7936 0.0141; neighbours 4 O at 1.49–1.60 Å
O ×1 at 0.9605 0.8549 0.9416; neighbours 1 P at 1.49 Å, 1 Co at 1.95 Å
O ×1 at 0.9799 0.0753 0.6565; neighbours 1 P at 1.53 Å, 1 Co at 1.82 Å
O ×1 at 0.9195 0.4588 0.2605; neighbours 1 P at 1.45 Å
O ×1 at 0.8823 0.2352 0.8256; neighbours 2 P at 1.56–1.62 Å
O ×1 at 0.7588 0.3806 0.0003; neighbours 1 P at 1.51 Å, 1 Co at 1.85 Å
O ×1 at 0.7129 0.3344 0.5837; neighbours 1 P at 1.45 Å
O ×1 at 0.7050 0.7026 0.3272; neighbours 1 P at 1.54 Å, 1 Co at 1.78 Å
O ×1 at 0.7022 0.7997 0.5862; neighbours 1 P at 1.51 Å, 1 Co at 1.85 Å
O ×1 at 0.6337 0.6579 0.1012; neighbours 1 P at 1.58 Å, 2 Co at 1.99–2.08 Å
O ×1 at 0.6647 0.1204 0.3500; neighbours 1 P at 1.52 Å, 1 Co at 1.85 Å
O ×1 at 0.6727 0.0693 0.0323; neighbours 1 P at 1.56 Å, 2 Co at 2.02–2.21 Å
O ×1 at 0.5892 0.7063 0.8372; neighbours 1 P at 1.54 Å, 2 Co at 2.01–2.03 Å
O ×1 at 0.6353 0.0461 0.7665; neighbours 1 P at 1.56 Å, 1 Co at 1.85 Å
O ×1 at 0.5371 0.4390 0.3199; neighbours 2 P at 1.57–1.61 Å
O ×1 at 0.4591 0.5646 0.6749; neighbours 2 P at 1.56–1.61 Å
O ×1 at 0.3676 0.9497 0.2386; neighbours 1 P at 1.50 Å, 1 Co at 1.98 Å
O ×1 at 0.4134 0.2910 0.1604; neighbours 1 P at 1.55 Å, 2 Co at 1.99–2.06 Å
O ×1 at 0.3304 0.9317 0.9712; neighbours 1 P at 1.56 Å, 2 Co at 2.02–2.19 Å
O ×1 at 0.3415 0.8824 0.6451; neighbours 1 P at 1.51 Å, 1 Co at 1.86 Å
O ×1 at 0.3709 0.3448 0.8955; neighbours 1 P at 1.59 Å, 2 Co at 1.95–2.08 Å
O ×1 at 0.3020 0.1991 0.4127; neighbours 1 P at 1.50 Å, 1 Co at 1.87 Å
O ×1 at 0.2849 0.3012 0.6694; neighbours 1 P at 1.53 Å, 1 Co at 1.81 Å
O ×1 at 0.2708 0.6626 0.4197; neighbours 1 P at 1.54 Å
O ×1 at 0.2481 0.6185 0.0038; neighbours 1 P at 1.50 Å, 1 Co at 1.87 Å
O ×1 at 0.1176 0.7647 0.1757; neighbours 2 P at 1.56–1.60 Å
O ×1 at 0.0823 0.5452 0.7425; neighbours 1 P at 1.45 Å
O ×1 at 0.0265 0.9011 0.3663; neighbours 1 P at 1.51 Å, 1 Co at 1.90 Å
O ×1 at 0.0436 0.1440 0.0606; neighbours 1 P at 1.51 Å, 1 Co at 1.92 Å
Volume 494.3 Å³ per formula unit, formation energy -7529 kJ/mol

Ca4SnS6
Space group Cc (No. 9), 44 atoms in the conventional cell
Cell: a = 12.829 Å, b = 7.295 Å, c = 13.634 Å, β = 111.56 °
Ca ×4 at 0.3066 0.3687 0.1516; neighbours 5 S at 2.67–3.13 Å
Ca ×4 at 0.8680 0.3258 0.9535; neighbours 5 S at 2.69–2.99 Å
Ca ×4 at 0.1437 0.8760 0.1173; neighbours 5 S at 2.69–3.29 Å
Ca ×4 at 0.5240 0.8099 0.2951; neighbours 5 S at 2.66–2.94 Å
Sn ×4 at 0.6113 0.7294 0.8912; neighbours 4 S at 2.33–2.42 Å
S ×4 at 0.3399 0.2742 0.6317; neighbours 4 Ca at 2.66–2.69 Å
S ×4 at 0.5753 0.9900 0.9842; neighbours 1 Sn at 2.42 Å, 4 Ca at 2.80–3.29 Å
S ×4 at 0.8044 0.6869 0.9725; neighbours 1 Sn at 2.33 Å, 2 Ca at 2.77–2.80 Å
S ×4 at 0.4911 0.4997 0.4185; neighbours 1 Sn at 2.39 Å, 3 Ca at 2.85–2.99 Å
S ×4 at 0.7016 0.3318 0.7560; neighbours 4 Ca at 2.72–2.76 Å
S ×4 at 0.5228 0.1784 0.2126; neighbours 1 Sn at 2.38 Å, 3 Ca at 2.77–2.94 Å
Volume 296.7 Å³ per formula unit, formation energy -1867 kJ/mol

Ta3Os
Space group Fm-3m (No. 225), 16 atoms in the conventional cell
Cell: a = 6.424 Å
Ta ×8 at 0.2500 0.2500 0.7500; neighbours 10 Ta at 2.78–3.21 Å, 4 Os at 2.78 Å
Ta ×4 at 0.0000 0.0000 0.0000; neighbours 8 Ta at 2.78 Å, 6 Os at 3.21 Å
Os ×4 at 0.0000 0.0000 0.5000; neighbours 14 Ta at 2.78–3.21 Å
Volume 66.3 Å³ per formula unit, formation energy -115 kJ/mol
Same arrangement of atoms: Pd3Te, Rb3Tb, SrEu3, KSr3